# CsLi2H3O3 polymorphs (calculated, ±7 meV/atom)

A) P2_1/m, 100.0 Å³ per formula unit, energy above the lowest 0 meV/atom
   Cs: 12 O at 3.00–3.97 Å
   Li: 4 O at 1.92–2.05 Å
   H: 1 O at 0.96 Å
   H: 1 O at 0.96 Å
   H: 1 O at 0.96 Å
   O: 1 H at 0.96 Å, 4 Li at 2.00–2.05 Å, 4 Cs at 3.46–3.97 Å
   O: 1 H at 0.96 Å, 2 Li at 1.93 Å, 4 Cs at 3.00–3.33 Å
   O: 1 H at 0.96 Å, 2 Li at 1.92 Å, 4 Cs at 3.18–3.28 Å
B) P2_1/m, 108.6 Å³ per formula unit, energy above the lowest 49 meV/atom
   Cs: 10 O at 2.96–3.96 Å
   Li: 3 O at 1.85–1.92 Å
   H: 1 O at 0.97 Å
   H: 1 O at 0.96 Å
   H: 1 O at 0.96 Å
   O: 1 H at 0.96 Å, 2 Li at 1.87 Å, 4 Cs at 3.10–3.71 Å
   O: 1 H at 0.96 Å, 2 Li at 1.92 Å, 4 Cs at 3.19–3.96 Å
   O: 1 H at 0.97 Å, 2 Li at 1.85 Å, 2 Cs at 2.96–3.10 Å